Crystal structures (computed, from a machine-learned potential, ±0.05 eV per atom)

### ScH3O3
Space group R-3 (No. 148), 84 atoms in the conventional cell
Cell: a = 11.141 Å, c = 6.741 Å
Sc ×3; neighbours 6 O at 2.12 Å
Sc ×9; neighbours 6 O at 2.10–2.14 Å
H ×18; neighbours 1 O at 0.98 Å
H ×18; neighbours 1 O at 0.98 Å
O ×18; neighbours 1 H at 0.98 Å, 2 Sc at 2.11 Å
O ×18; neighbours 1 H at 0.98 Å, 2 Sc at 2.10–2.14 Å
Volume 60.4 Å³ per formula unit, formation energy -15.11 eV per formula unit

---

### Sc2H6Se3O12
Space group R3c (No. 161), 138 atoms in the conventional cell
Cell: a = 9.605 Å, c = 20.658 Å
Sc ×6; neighbours 6 O at 2.06–2.11 Å
Sc ×6; neighbours 6 O at 2.03–2.18 Å
H ×18; neighbours 1 O at 0.97 Å
H ×18; neighbours 1 O at 0.98 Å
Se ×18; neighbours 3 O at 1.68–1.71 Å
O ×18; neighbours 2 H at 0.97 Å, 1 Sc at 2.18 Å
O ×18; neighbours 1 Se at 1.71 Å, 1 Sc at 2.11 Å
O ×18; neighbours 1 Se at 1.69 Å, 1 Sc at 2.03 Å
O ×18; neighbours 1 Se at 1.68 Å, 1 Sc at 2.06 Å
Volume 275.1 Å³ per formula unit, formation energy -38.90 eV per formula unit

---

### H2SeO3
Space group P1 (No. 1), 12 atoms in the conventional cell
Cell: a = 4.646 Å, b = 5.096 Å, c = 5.745 Å, α = 102.36 °, β = 91.57 °, γ = 97.98 °
H ×1; neighbours 1 O at 0.99 Å
H ×1; neighbours 1 O at 0.99 Å
H ×1; neighbours 1 O at 1.00 Å
H ×1; neighbours 1 O at 1.00 Å
Se ×1; neighbours 3 O at 1.64–1.76 Å
Se ×1; neighbours 3 O at 1.63–1.76 Å
O ×1; neighbours 1 Se at 1.63 Å
O ×1; neighbours 1 H at 0.99 Å, 1 Se at 1.74 Å
O ×1; neighbours 1 H at 1.00 Å, 1 Se at 1.76 Å
O ×1; neighbours 1 Se at 1.64 Å
O ×1; neighbours 1 H at 1.00 Å, 1 Se at 1.76 Å
O ×1; neighbours 1 H at 0.99 Å, 1 Se at 1.74 Å
Volume 65.7 Å³ per formula unit, formation energy -5.79 eV per formula unit

---

### H2SeO3
Space group P2_12_12_1 (No. 19), 24 atoms in the conventional cell
Cell: a = 5.055 Å, b = 5.915 Å, c = 8.995 Å
H ×4; neighbours 1 O at 1.00 Å
H ×4; neighbours 1 O at 0.99 Å
Se ×4; neighbours 3 O at 1.65–1.75 Å
O ×4; neighbours 1 Se at 1.65 Å
O ×4; neighbours 1 H at 0.99 Å, 1 Se at 1.74 Å
O ×4; neighbours 1 H at 1.00 Å, 1 Se at 1.75 Å
Volume 67.2 Å³ per formula unit, formation energy -5.79 eV per formula unit

---

### SrH2Se2O6
Space group P-1 (No. 2), 22 atoms in the conventional cell
Cell: a = 5.852 Å, b = 7.241 Å, c = 7.731 Å, α = 96.89 °, β = 104.33 °, γ = 106.50 °
Sr ×2; neighbours 9 O at 2.52–3.34 Å
H ×2; neighbours 1 O at 0.99 Å
H ×2; neighbours 1 O at 0.99 Å
Se ×2; neighbours 3 O at 1.65–1.78 Å
Se ×2; neighbours 3 O at 1.66–1.79 Å
O ×2; neighbours 1 H at 0.99 Å, 1 Se at 1.78 Å, 1 Sr at 3.34 Å
O ×2; neighbours 1 H at 0.99 Å, 1 Se at 1.79 Å, 1 Sr at 2.68 Å
O ×2; neighbours 1 Se at 1.65 Å, 2 Sr at 2.53–2.56 Å
O ×2; neighbours 1 Se at 1.66 Å, 2 Sr at 2.53–2.79 Å
O ×2; neighbours 1 Se at 1.68 Å, 1 Sr at 2.61 Å
O ×2; neighbours 1 Se at 1.66 Å, 2 Sr at 2.52–2.60 Å
Volume 148.9 Å³ per formula unit, formation energy -16.87 eV per formula unit

---

### TbH5Se2O8
Space group P2_12_12_1 (No. 19), 64 atoms in the conventional cell
Cell: a = 6.597 Å, b = 6.925 Å, c = 16.087 Å
Tb ×4; neighbours 8 O at 2.29–2.45 Å
H ×4; neighbours 1 O at 0.99 Å
H ×4; neighbours 1 O at 0.97 Å
H ×4; neighbours 1 O at 0.99 Å
H ×4; neighbours 1 O at 0.97 Å
H ×4; neighbours 1 O at 0.97 Å
Se ×4; neighbours 3 O at 1.68–1.71 Å
Se ×4; neighbours 3 O at 1.67–1.75 Å
O ×4; neighbours 1 Se at 1.68 Å, 1 Tb at 2.29 Å
O ×4; neighbours 1 Se at 1.70 Å, 2 Tb at 2.39–2.45 Å
O ×4; neighbours 1 Se at 1.71 Å, 2 Tb at 2.38–2.43 Å
O ×4; neighbours 1 Se at 1.67 Å, 1 Tb at 2.38 Å
O ×4; neighbours 1 Se at 1.69 Å, 1 Tb at 2.37 Å
O ×4; neighbours 1 H at 0.99 Å, 1 Se at 1.75 Å
O ×4; neighbours 2 H at 0.97 Å, 1 Tb at 2.35 Å
O ×4; neighbours 2 H at 0.97 Å
Volume 183.8 Å³ per formula unit, formation energy -24.65 eV per formula unit

* * *

Crystal structures (±0.07 eV per atom)

TlUHSe2O8
Space group P2_1/c (No. 14), 52 atoms in the conventional cell
Cell: a = 8.349 Å, b = 10.268 Å, c = 12.000 Å, β = 126.48 °
U ×4 at 0.8082 0.2872 0.1804
Tl ×4 at 0.2674 0.0635 0.0482
H ×4 at 0.4171 0.3488 0.1737
Se ×4 at 0.1956 0.4701 0.1839
Se ×4 at 0.7137 0.6195 0.0991
O ×4 at 0.3967 0.3633 0.2460
O ×4 at 0.1112 0.3980 0.2650
O ×4 at 0.7050 0.4692 0.0362
O ×4 at 0.9286 0.6723 0.1295
O ×4 at 0.4507 0.2980 0.0498
O ×4 at 0.6729 0.0952 0.2100
O ×4 at 0.8069 0.3849 0.3039
O ×4 at 0.8243 0.1972 0.0593
Volume 206.8 Å³ per formula unit, formation energy -22.01 eV per formula unit

---

Tl2ZnH12Se2O14
Space group P2_1/c (No. 14), 62 atoms in the conventional cell
Cell: a = 6.280 Å, b = 12.473 Å, c = 9.303 Å, β = 105.27 °
Tl ×4 at 0.1504 0.1554 0.3634
Zn ×2 at 0.5000 0.5000 0.5000
H ×4 at 0.1818 0.4141 0.2886
H ×4 at 0.4022 0.3772 0.2532
H ×4 at 0.5658 0.4032 0.7630
H ×4 at 0.4944 0.3136 0.6418
H ×4 at 0.1613 0.5549 0.5961
H ×4 at 0.1713 0.6398 0.4751
Se ×4 at 0.7653 0.3673 0.0895
O ×4 at 0.9262 0.2649 0.0823
O ×4 at 0.7235 0.4374 0.9364
O ×4 at 0.8930 0.4443 0.2291
O ×4 at 0.5309 0.3239 0.1155
O ×4 at 0.3341 0.3920 0.3341
O ×4 at 0.4672 0.3883 0.6642
O ×4 at 0.2025 0.5646 0.5027
Volume 351.5 Å³ per formula unit, formation energy -34.22 eV per formula unit

---

UH2Se2O9
Space group P1 (No. 1), 28 atoms in the conventional cell
Cell: a = 6.627 Å, b = 7.883 Å, c = 8.515 Å, α = 84.14 °, β = 72.78 °, γ = 79.77 °
U ×1 at 0.7717 0.2882 0.7099
U ×1 at 0.2300 0.7219 0.2857
H ×1 at 0.7864 0.5703 0.4186
H ×1 at 0.1860 0.4698 0.5971
H ×1 at 0.3591 0.3635 0.4615
H ×1 at 0.5454 0.5423 0.5040
Se ×1 at 0.9911 0.2010 0.2595
Se ×1 at 0.4833 0.2791 0.1597
Se ×1 at 0.0592 0.8376 0.7318
Se ×1 at 0.5011 0.7124 0.8273
O ×1 at 0.6891 0.5242 0.5164
O ×1 at 0.3020 0.4815 0.4968
O ×1 at 0.0163 0.0461 0.7470
O ×1 at 0.3380 0.7855 0.0011
O ×1 at 0.0375 0.9911 0.2488
O ×1 at 0.6709 0.2037 0.0012
O ×1 at 0.5894 0.1672 0.6763
O ×1 at 0.0178 0.6196 0.2699
O ×1 at 0.4453 0.8099 0.3089
O ×1 at 0.9561 0.4110 0.7409
O ×1 at 0.2516 0.2569 0.1188
O ×1 at 0.5009 0.1827 0.3318
O ×1 at 0.9360 0.7342 0.8914
O ×1 at 0.3330 0.7857 0.6858
O ×1 at 0.0085 0.2377 0.4418
O ×1 at 0.4837 0.4852 0.1690
O ×1 at 0.0204 0.7891 0.5613
O ×1 at 0.4899 0.5027 0.8378
Volume 208.8 Å³ per formula unit, formation energy -21.45 eV per formula unit